## Relaxed crystal structures (computed, from a machine-learned potential, ±0.7 kcal/mol per atom)

AgPbSb3S6
Space group Cmc2_1 (No. 36), 44 atoms in the conventional cell
Cell: a = 3.918 Å, b = 13.622 Å, c = 19.358 Å
Ag ×4 at 0.5000 0.4368 0.1360; neighbours 6 S at 2.53–3.20 Å
Sb ×4 at 0.5000 0.1498 0.0585; neighbours 3 S at 2.40–2.57 Å
Sb ×4 at 0.0000 0.3823 0.9493; neighbours 3 S at 2.48–2.60 Å
Sb ×4 at 0.0000 0.1147 0.8612; neighbours 5 S at 2.44–2.84 Å
Pb ×4 at 0.5000 0.3240 0.7490; neighbours 8 S at 2.85–3.25 Å
S ×4 at 0.5000 0.0591 0.1647; neighbours 1 Sb at 2.40 Å, 2 Ag at 2.63 Å, 2 Pb at 3.01 Å
S ×4 at 0.0000 0.4684 0.8362; neighbours 3 Sb at 2.48–2.84 Å, 2 Pb at 3.25 Å
S ×4 at 0.5000 0.3277 0.2420; neighbours 1 Sb at 2.44 Å, 1 Ag at 2.53 Å, 2 Pb at 2.85 Å
S ×4 at 0.5000 0.2417 0.8951; neighbours 2 Sb at 2.69 Å, 1 Pb at 3.04 Å
S ×4 at 0.0000 0.2601 0.0957; neighbours 2 Sb at 2.57 Å, 1 Pb at 3.18 Å, 2 Ag at 3.20 Å
S ×4 at 0.5000 0.4811 0.0038; neighbours 2 Sb at 2.60 Å, 1 Ag at 2.63 Å
Volume 258.3 Å³ per formula unit, formation energy -77 kcal/mol

---

MgCdMn9O10
Space group P1 (No. 1), 21 atoms in the conventional cell
Cell: a = 6.121 Å, b = 6.207 Å, c = 8.380 Å, α = 71.90 °, β = 73.39 °, γ = 61.56 °
Mg ×1 at 0.5821 0.9161 0.7797; neighbours 4 O at 1.89–1.95 Å
Mn ×1 at 0.4659 0.3215 0.4731; neighbours 4 O at 2.07–2.23 Å, 1 Cd at 2.72 Å
Mn ×1 at 0.0287 0.9005 0.9990; neighbours 5 O at 2.11–2.22 Å
Mn ×1 at 0.4607 0.0732 0.1270; neighbours 5 O at 2.09–2.38 Å, 1 Mn at 2.78 Å
Mn ×1 at 0.0423 0.8237 0.3666; neighbours 4 O at 2.04–2.27 Å
Mn ×1 at 0.0827 0.4243 0.8331; neighbours 4 O at 1.98–2.26 Å, 1 Mn at 2.76 Å
Mn ×1 at 0.5428 0.4391 0.7759; neighbours 5 O at 2.01–2.33 Å, 1 Mn at 2.76 Å
Mn ×1 at 0.5661 0.7813 0.4603; neighbours 5 O at 2.06–2.41 Å
Mn ×1 at 0.0360 0.0556 0.6150; neighbours 6 O at 2.07–2.61 Å
Mn ×1 at 0.9814 0.3947 0.2585; neighbours 5 O at 2.09–2.42 Å, 1 Mn at 2.78 Å
Cd ×1 at 0.5181 0.5291 0.1350; neighbours 2 O at 2.17–2.46 Å, 1 Mn at 2.72 Å
O ×1 at 0.7097 0.5679 0.8737; neighbours 1 Mg at 1.89 Å, 2 Mn at 1.98–2.01 Å, 1 Cd at 2.17 Å
O ×1 at 0.7286 0.9582 0.5420; neighbours 1 Mg at 1.93 Å, 4 Mn at 2.04–2.50 Å
O ×1 at 0.6995 0.0631 0.8899; neighbours 1 Mg at 1.93 Å, 4 Mn at 2.07–2.61 Å
O ×1 at 0.7568 0.3980 0.5263; neighbours 5 Mn at 2.06–2.27 Å
O ×1 at 0.2193 0.0750 0.7796; neighbours 1 Mg at 1.95 Å, 3 Mn at 2.07–2.16 Å
O ×1 at 0.1126 0.0689 0.1516; neighbours 4 Mn at 2.06–2.17 Å
O ×1 at 0.8163 0.7829 0.2316; neighbours 5 Mn at 2.08–2.26 Å
O ×1 at 0.2365 0.4966 0.9934; neighbours 5 Mn at 2.10–2.42 Å, 1 Cd at 2.46 Å
O ×1 at 0.2390 0.6415 0.5983; neighbours 6 Mn at 2.19–2.41 Å
O ×1 at 0.2937 0.1464 0.3872; neighbours 5 Mn at 2.10–2.22 Å
Volume 262.5 Å³ per formula unit, formation energy -870 kcal/mol